## Crystal structure (calculated, ±1.2 kcal/mol per atom)

### TbMnSi
Space group Pnma (No. 62), 12 atoms in the conventional cell
Cell: a = 7.010 Å, b = 4.082 Å, c = 7.988 Å
Tb ×4 at 0.0222 0.7500 0.3203; neighbours 5 Si at 2.96–2.98 Å, 6 Mn at 3.13–3.29 Å, 6 Tb at 3.54–4.08 Å
Mn ×4 at 0.3614 0.2500 0.4417; neighbours 4 Si at 2.56–2.75 Å, 2 Mn at 2.97 Å, 6 Tb at 3.13–3.29 Å
Si ×4 at 0.2757 0.7500 0.6195; neighbours 4 Mn at 2.56–2.75 Å, 5 Tb at 2.96–2.98 Å
Volume 57.1 Å³ per formula unit, formation energy -42 kcal/mol